## Lowest-energy products of mixtures of solids, 0 K (computed)

3 IrO2 + 3 W ⟶ WIr3 + 2 WO3   -11.28 ± 0.2 eV
Ca3N2 + PrN: no products of lower energy found
3 CsCl + 3 TmCl3 ⟶ Cs2TmCl5 + CsTm2Cl7   -1.60 ± 0.13 eV